Crystal structures (calculated, ±0.7 kcal/mol per atom)

### LiNiPO4
Space group Pnma (No. 62), 28 atoms in the conventional cell
Cell: a = 9.983 Å, b = 5.819 Å, c = 4.651 Å
Li ×4 at 0.5000 0.5000 0.5000; neighbours 6 O at 2.07–2.12 Å
Ni ×4 at 0.7252 0.7500 0.9836; neighbours 6 O at 2.03–2.12 Å
P ×4 at 0.5938 0.2500 0.9175; neighbours 4 O at 1.52–1.56 Å
O ×8 at 0.6655 0.4587 0.7759; neighbours 1 P at 1.56 Å, 2 Ni at 2.04–2.12 Å, 1 Li at 2.11 Å
O ×4 at 0.5987 0.2500 0.2436; neighbours 1 P at 1.52 Å, 1 Ni at 2.08 Å, 2 Li at 2.12 Å
O ×4 at 0.5495 0.7500 0.2026; neighbours 1 P at 1.54 Å, 1 Ni at 2.03 Å, 2 Li at 2.07 Å
Volume 67.5 Å³ per formula unit, formation energy -372 kcal/mol

### Li3Ni2P3O12
Space group P1 (No. 1), 80 atoms in the conventional cell
Cell: a = 9.437 Å, b = 9.449 Å, c = 9.497 Å, α = 85.00 °, β = 85.50 °, γ = 86.80 °
Li: neighbours 3 to 6 O at 1.84–2.48 Å
Ni: neighbours 6 O at 1.83–2.10 Å
P: neighbours 4 O at 1.49–1.66 Å
O: neighbours 1 P at 1.49–1.66 Å, 0 to 2 Ni at 1.83–2.10 Å, 0 to 3 Li at 1.84–2.48 Å
Volume 210.0 Å³ per formula unit, formation energy -987 kcal/mol

### Li2NiP2O7
Space group P-1 (No. 2), 24 atoms in the conventional cell
Cell: a = 5.085 Å, b = 6.066 Å, c = 8.490 Å, α = 71.49 °, β = 87.00 °, γ = 85.43 °
Li ×2 at 0.7933 0.2075 0.4607; neighbours 5 O at 2.02–2.19 Å
Li ×2 at 0.7034 0.0588 0.8433; neighbours 4 O at 1.93–2.24 Å
Ni ×2 at 0.7558 0.5666 0.7307; neighbours 6 O at 1.96–2.23 Å
P ×2 at 0.7880 0.2062 0.1287; neighbours 4 O at 1.50–1.63 Å
P ×2 at 0.7116 0.7378 0.3501; neighbours 4 O at 1.49–1.63 Å
O ×2 at 0.9273 0.7950 0.8246; neighbours 1 P at 1.52 Å, 1 Li at 1.93 Å, 1 Ni at 2.07 Å
O ×2 at 0.8928 0.5368 0.3402; neighbours 1 P at 1.49 Å, 1 Ni at 1.97 Å, 1 Li at 2.03 Å
O ×2 at 0.7377 0.2965 0.9456; neighbours 1 P at 1.50 Å, 1 Li at 1.93 Å, 1 Ni at 2.03 Å
O ×2 at 0.7879 0.8390 0.4827; neighbours 1 P at 1.52 Å, 2 Li at 2.18 Å, 1 Ni at 2.23 Å
O ×2 at 0.7367 0.9322 0.1674; neighbours 2 P at 1.63 Å, 1 Li at 2.24 Å
O ×2 at 0.5825 0.3048 0.6393; neighbours 1 P at 1.53 Å, 2 Li at 1.98–2.02 Å, 1 Ni at 2.23 Å
O ×2 at 0.5937 0.2852 0.2416; neighbours 1 P at 1.50 Å, 1 Ni at 1.96 Å, 1 Li at 2.07 Å
Volume 123.7 Å³ per formula unit, formation energy -661 kcal/mol

### LiNiPO4
Space group Cc (No. 9), 224 atoms in the conventional cell
Cell: a = 16.891 Å, b = 9.746 Å, c = 16.119 Å, β = 100.94 °
Li ×4 at 0.4230 0.6915 0.1274; neighbours 4 O at 1.92–1.99 Å
Li ×4 at 0.3906 0.1701 0.1246; neighbours 4 O at 1.91–1.97 Å
Li ×4 at 0.3368 0.6802 0.3798; neighbours 4 O at 1.92–2.08 Å
Li ×4 at 0.3049 0.1983 0.3774; neighbours 4 O at 1.89–1.98 Å
Li ×4 at 0.1693 0.4503 0.1253; neighbours 4 O at 1.91–2.01 Å
Li ×4 at 0.1373 0.9291 0.1219; neighbours 4 O at 1.92–1.95 Å
Li ×4 at 0.0861 0.9220 0.3749; neighbours 4 O at 1.92–1.96 Å
Li ×4 at 0.0575 0.4555 0.3852; neighbours 4 O at 1.90–1.95 Å
Ni ×4 at 0.4971 0.2957 0.0047; neighbours 4 O at 1.91–1.96 Å
Ni ×4 at 0.3521 0.9503 0.2445; neighbours 4 O at 1.95–1.98 Å
Ni ×4 at 0.3317 0.4306 0.2431; neighbours 4 O at 1.96–1.99 Å
Ni ×4 at 0.2754 0.5784 0.9986; neighbours 4 O at 1.93–1.97 Å
Ni ×4 at 0.2490 0.0448 0.0063; neighbours 4 O at 1.94–1.95 Å
Ni ×4 at 0.1273 0.6926 0.2581; neighbours 4 O at 1.95–1.98 Å
Ni ×4 at 0.0744 0.1838 0.2454; neighbours 4 O at 1.96–1.98 Å
Ni ×4 at 0.0229 0.3113 0.0098; neighbours 4 O at 1.95 Å
P ×4 at 0.4915 0.4083 0.1922; neighbours 4 O at 1.53 Å
P ×4 at 0.4253 0.4218 0.4355; neighbours 4 O at 1.53–1.55 Å
P ×4 at 0.4002 0.9520 0.4400; neighbours 4 O at 1.53–1.55 Å
P ×4 at 0.2688 0.6926 0.1846; neighbours 4 O at 1.53–1.55 Å
P ×4 at 0.2362 0.1659 0.1927; neighbours 4 O at 1.53 Å
P ×4 at 0.1792 0.6737 0.4457; neighbours 4 O at 1.54 Å
P ×4 at 0.1462 0.1934 0.4385; neighbours 4 O at 1.53 Å
P ×4 at 0.0191 0.4463 0.1952; neighbours 4 O at 1.53–1.56 Å
O ×4 at 0.4810 0.5617 0.2103; neighbours 1 P at 1.54 Å, 1 Li at 1.96 Å, 1 Ni at 1.97 Å
O ×4 at 0.4170 0.1535 0.0128; neighbours 1 P at 1.55 Å, 1 Li at 1.94 Å, 1 Ni at 1.96 Å
O ×4 at 0.4412 0.0247 0.1961; neighbours 1 P at 1.53 Å, 1 Li at 1.92 Å, 1 Ni at 1.96 Å
O ×4 at 0.4741 0.0405 0.4357; neighbours 1 P at 1.53 Å, 1 Li at 1.94 Å, 1 Ni at 1.95 Å
O ×4 at 0.3915 0.6207 0.0148; neighbours 1 P at 1.55 Å, 1 Li at 1.92 Å, 1 Ni at 1.97 Å
O ×4 at 0.4080 0.3409 0.1827; neighbours 1 P at 1.54 Å, 1 Li at 1.91 Å, 1 Ni at 1.96 Å
O ×4 at 0.4317 0.5775 0.4271; neighbours 1 P at 1.53 Å, 1 Li at 1.92 Å, 1 Ni at 1.95 Å
O ×4 at 0.3768 0.8692 0.3577; neighbours 1 P at 1.54 Å, 1 Ni at 1.96 Å, 1 Li at 2.02 Å
O ×4 at 0.3645 0.3673 0.3598; neighbours 1 P at 1.53 Å, 1 Ni at 1.96 Å, 1 Li at 1.98 Å
O ×4 at 0.3406 0.7823 0.1745; neighbours 1 P at 1.53 Å, 1 Li at 1.92 Å, 1 Ni at 1.98 Å
O ×4 at 0.2768 0.1202 0.1191; neighbours 1 P at 1.54 Å, 1 Ni at 1.94 Å, 1 Li at 1.97 Å
O ×4 at 0.3310 0.0453 0.4549; neighbours 1 P at 1.53 Å, 1 Li at 1.94 Å, 1 Ni at 1.95 Å
O ×4 at 0.2848 0.6100 0.2682; neighbours 1 P at 1.55 Å, 1 Li at 1.97 Å, 1 Ni at 1.99 Å
O ×4 at 0.2893 0.1059 0.2725; neighbours 1 P at 1.54 Å, 1 Li at 1.89 Å, 1 Ni at 1.95 Å
O ×4 at 0.2551 0.5830 0.1142; neighbours 1 P at 1.54 Å, 1 Ni at 1.96 Å, 1 Li at 1.98 Å
O ×4 at 0.2337 0.3222 0.2018; neighbours 1 P at 1.53 Å, 1 Li at 1.94 Å, 1 Ni at 1.97 Å
O ×4 at 0.2651 0.6150 0.4640; neighbours 1 P at 1.54 Å, 1 Ni at 1.96 Å, 1 Li at 2.08 Å
O ×4 at 0.1650 0.9099 0.0122; neighbours 1 P at 1.54 Å, 1 Li at 1.92 Å, 1 Ni at 1.95 Å
O ×4 at 0.1947 0.7822 0.1862; neighbours 1 P at 1.53 Å, 1 Li at 1.92 Å, 1 Ni at 1.98 Å
O ×4 at 0.2220 0.2740 0.4298; neighbours 1 P at 1.53 Å, 1 Li at 1.92 Å, 1 Ni at 1.93 Å
O ×4 at 0.1374 0.3554 0.0209; neighbours 1 P at 1.54 Å, 1 Li at 1.91 Å, 1 Ni at 1.96 Å
O ×4 at 0.1504 0.1077 0.1779; neighbours 1 P at 1.53 Å, 1 Li at 1.95 Å, 1 Ni at 1.98 Å
O ×4 at 0.1850 0.8277 0.4276; neighbours 1 P at 1.54 Å, 1 Ni at 1.95 Å, 1 Li at 1.96 Å
O ×4 at 0.1276 0.6068 0.3674; neighbours 1 P at 1.54 Å, 1 Li at 1.95 Å, 1 Ni at 1.95 Å
O ×4 at 0.1167 0.1103 0.3581; neighbours 1 P at 1.53 Å, 1 Li at 1.94 Å, 1 Ni at 1.96 Å
O ×4 at 0.0855 0.5440 0.1785; neighbours 1 P at 1.53 Å, 1 Ni at 1.97 Å, 1 Li at 2.01 Å
O ×4 at 0.0239 0.8901 0.1104; neighbours 1 P at 1.53 Å, 1 Ni at 1.91 Å, 1 Li at 1.93 Å
O ×4 at 0.0817 0.2943 0.4568; neighbours 1 P at 1.54 Å, 1 Li at 1.95 Å, 1 Ni at 1.96 Å
O ×4 at 0.0528 0.8446 0.2642; neighbours 1 P at 1.53 Å, 1 Li at 1.92 Å, 1 Ni at 1.96 Å
O ×4 at 0.0440 0.3676 0.2785; neighbours 1 P at 1.53 Å, 1 Li at 1.90 Å, 1 Ni at 1.96 Å
O ×4 at 0.0082 0.3317 0.1267; neighbours 1 P at 1.56 Å, 1 Ni at 1.96 Å, 1 Li at 1.99 Å
O ×4 at 0.0090 0.8569 0.4425; neighbours 1 P at 1.53 Å, 1 Li at 1.96 Å, 1 Ni at 1.96 Å
Volume 81.4 Å³ per formula unit, formation energy -360 kcal/mol

### LiNi4P3O12
Space group Cc (No. 9), 80 atoms in the conventional cell
Cell: a = 11.357 Å, b = 12.355 Å, c = 6.329 Å, β = 115.80 °
Li ×4 at 0.5151 0.5130 0.2322; neighbours 4 O at 2.09–2.40 Å
Ni ×4 at 0.2890 0.6582 0.3773; neighbours 6 O at 1.98–2.14 Å
Ni ×4 at 0.9983 0.2697 0.2482; neighbours 6 O at 2.06–2.19 Å
Ni ×4 at 0.0073 0.4934 0.4823; neighbours 5 O at 2.02–2.28 Å
Ni ×4 at 0.7136 0.6597 0.1291; neighbours 6 O at 2.00–2.12 Å
P ×4 at 0.2731 0.3933 0.3766; neighbours 4 O at 1.52–1.58 Å
P ×4 at 0.0007 0.6970 0.2497; neighbours 4 O at 1.52–1.55 Å
P ×4 at 0.7267 0.3914 0.1283; neighbours 4 O at 1.52–1.56 Å
O ×4 at 0.2794 0.3223 0.1849; neighbours 1 P at 1.52 Å, 2 Ni at 2.01–2.12 Å
O ×4 at 0.3481 0.4994 0.4082; neighbours 1 P at 1.53 Å, 1 Ni at 2.05 Å, 1 Li at 2.11 Å
O ×4 at 0.1568 0.1658 0.3888; neighbours 1 P at 1.54 Å, 2 Ni at 2.01–2.07 Å, 1 Li at 2.40 Å
O ×4 at 0.1232 0.4121 0.3085; neighbours 1 P at 1.58 Å, 3 Ni at 2.19–2.28 Å
O ×4 at 0.1021 0.6178 0.2331; neighbours 1 P at 1.55 Å, 2 Ni at 1.98–2.02 Å
O ×4 at 0.9596 0.7671 0.0312; neighbours 1 P at 1.52 Å, 2 Ni at 1.98–2.07 Å
O ×4 at 0.0404 0.7654 0.4704; neighbours 1 P at 1.52 Å, 2 Ni at 2.00–2.06 Å
O ×4 at 0.9011 0.6143 0.2611; neighbours 1 P at 1.55 Å, 2 Ni at 2.00–2.04 Å
O ×4 at 0.8749 0.4063 0.1911; neighbours 1 P at 1.56 Å, 2 Ni at 2.10–2.12 Å
O ×4 at 0.8385 0.1681 0.1105; neighbours 1 P at 1.54 Å, 2 Ni at 2.00–2.06 Å
O ×4 at 0.6540 0.4993 0.1010; neighbours 1 P at 1.54 Å, 1 Ni at 2.08 Å, 2 Li at 2.09–2.18 Å
O ×4 at 0.7179 0.3210 0.3181; neighbours 1 P at 1.52 Å, 2 Ni at 2.00–2.14 Å
Volume 199.9 Å³ per formula unit, formation energy -964 kcal/mol

### LiNiPO4
Space group Pna2_1 (No. 33), 56 atoms in the conventional cell
Cell: a = 7.757 Å, b = 16.257 Å, c = 4.712 Å
Li ×4 at 0.5455 0.0732 0.2717; neighbours 5 O at 1.87–2.38 Å
Li ×4 at 0.4113 0.3830 0.2458; neighbours 4 O at 1.85–2.06 Å
Ni ×4 at 0.3216 0.5819 0.2736; neighbours 5 O at 1.98–2.12 Å
Ni ×4 at 0.9101 0.7217 0.3590; neighbours 5 O at 1.93–2.21 Å
P ×4 at 0.2666 0.2063 0.2515; neighbours 4 O at 1.51–1.57 Å
P ×4 at 0.2458 0.9497 0.2370; neighbours 4 O at 1.53 Å
O ×4 at 0.2705 0.6940 0.0707; neighbours 1 P at 1.54 Å, 2 Ni at 2.10–2.21 Å
O ×4 at 0.7600 0.0287 0.0558; neighbours 1 P at 1.54 Å, 2 Li at 2.06–2.08 Å, 1 Ni at 2.12 Å
O ×4 at 0.8126 0.4761 0.0701; neighbours 1 P at 1.53 Å, 1 Ni at 1.98 Å, 2 Li at 2.19–2.38 Å
O ×4 at 0.3790 0.8826 0.1713; neighbours 1 P at 1.53 Å, 1 Ni at 1.93 Å, 1 Li at 2.10 Å
O ×4 at 0.1145 0.1663 0.0794; neighbours 1 P at 1.57 Å, 1 Li at 1.93 Å, 2 Ni at 2.05–2.11 Å
O ×4 at 0.7635 0.2035 0.1644; neighbours 1 P at 1.52 Å, 1 Li at 1.85 Å, 1 Ni at 1.99 Å
O ×4 at 0.4375 0.1709 0.1595; neighbours 1 P at 1.51 Å, 1 Li at 1.87 Å, 1 Ni at 2.02 Å
O ×4 at 0.5657 0.5764 0.1322; neighbours 1 P at 1.54 Å, 1 Li at 1.94 Å, 1 Ni at 2.01 Å
Volume 74.3 Å³ per formula unit, formation energy -354 kcal/mol


Crystal structures (±3 kJ/mol per atom)

### LiNiP2O7
Space group P-1 (No. 2), 44 atoms in the conventional cell
Cell: a = 6.733 Å, b = 7.988 Å, c = 8.841 Å, α = 90.04 °, β = 112.15 °, γ = 90.05 °
Li ×2 at 0.7656 0.4499 0.4050
Li ×2 at 0.2308 0.9497 0.0914
Ni ×2 at 0.2376 0.5751 0.1236
Ni ×2 at 0.2370 0.9249 0.6233
P ×2 at 0.9489 0.7652 0.2666
P ×2 at 0.9491 0.7350 0.7671
P ×2 at 0.4621 0.2540 0.5311
P ×2 at 0.4620 0.2457 0.0315
O ×2 at 0.0667 0.1137 0.1428
O ×2 at 0.5882 0.9088 0.4065
O ×2 at 0.1198 0.7412 0.6905
O ×2 at 0.5096 0.1006 0.1489
O ×2 at 0.4124 0.4088 0.0941
O ×2 at 0.0172 0.4267 0.1284
O ×2 at 0.7384 0.6848 0.6199
O ×2 at 0.8795 0.2413 0.8092
O ×2 at 0.6420 0.2406 0.4650
O ×2 at 0.0693 0.3860 0.6445
O ×2 at 0.2606 0.1837 0.8813
O ×2 at 0.6411 0.2594 0.9647
O ×2 at 0.4905 0.6005 0.3516
O ×2 at 0.0169 0.0731 0.6284
Volume 110.1 Å³ per formula unit, formation energy -2260 kJ/mol

### LiNi2P5O15
Space group P1 (No. 1), 46 atoms in the conventional cell
Cell: a = 5.071 Å, b = 8.442 Å, c = 12.588 Å, α = 89.98 °, β = 89.98 °, γ = 80.07 °
Li ×1 at 0.4572 0.5451 0.9788
Li ×1 at 0.4632 0.5413 0.5194
Ni ×1 at 0.1077 0.8802 0.8899
Ni ×1 at 0.1135 0.8790 0.6089
Ni ×1 at 0.8899 0.1191 0.3895
Ni ×1 at 0.8843 0.1202 0.1090
P ×1 at 0.9920 0.5091 0.3632
P ×1 at 0.9888 0.5098 0.1364
P ×1 at 0.3412 0.1897 0.9495
P ×1 at 0.3472 0.1885 0.5507
P ×1 at 0.4545 0.9832 0.2506
P ×1 at 0.5459 0.0149 0.7506
P ×1 at 0.6609 0.8048 0.4482
P ×1 at 0.6553 0.8057 0.0523
P ×1 at 0.0186 0.4861 0.6375
P ×1 at 0.0154 0.4871 0.8621
O ×1 at 0.1121 0.4148 0.7501
O ×1 at 0.1016 0.1061 0.9527
O ×1 at 0.1077 0.1050 0.5474
O ×1 at 0.1716 0.0667 0.2520
O ×1 at 0.2426 0.3734 0.9300
O ×1 at 0.2481 0.3723 0.5705
O ×1 at 0.0948 0.6471 0.6237
O ×1 at 0.0932 0.6477 0.8759
O ×1 at 0.2505 0.5517 0.3926
O ×1 at 0.2466 0.5527 0.1062
O ×1 at 0.5129 0.1357 0.8467
O ×1 at 0.5198 0.1335 0.6533
O ×1 at 0.5194 0.1725 0.0426
O ×1 at 0.5257 0.1719 0.4577
O ×1 at 0.3196 0.9212 0.7498
O ×1 at 0.6795 0.0778 0.2497
O ×1 at 0.4792 0.8135 0.5411
O ×1 at 0.4730 0.8143 0.9596
O ×1 at 0.4907 0.8619 0.3465
O ×1 at 0.4848 0.8634 0.1539
O ×1 at 0.7450 0.4590 0.8858
O ×1 at 0.7493 0.4567 0.6130
O ×1 at 0.9390 0.3435 0.3746
O ×1 at 0.9362 0.3439 0.1254
O ×1 at 0.7545 0.6209 0.4287
O ×1 at 0.7496 0.6217 0.0718
O ×1 at 0.8272 0.9271 0.7522
O ×1 at 0.8977 0.8899 0.4555
O ×1 at 0.8919 0.8909 0.0446
O ×1 at 0.9007 0.5795 0.2500
Volume 265.4 Å³ per formula unit, formation energy -4998 kJ/mol